Relaxed crystal structures (computed, from a machine-learned potential, ±0.05 eV per atom)

### DySb2
Space group Pmmm (No. 47), 3 atoms in the conventional cell
Cell: a = 3.842 Å, b = 3.960 Å, c = 5.950 Å
Dy ×1 at 0.0000 0.0000 0.0000; neighbours 8 Sb at 3.18 Å, 4 Dy at 3.84–3.96 Å
Sb ×2 at 0.5000 0.5000 0.7349; neighbours 2 Sb at 2.80–3.15 Å, 4 Dy at 3.18 Å
Volume 90.5 Å³ per formula unit, formation energy -1.95 eV per formula unit

### DyScSb
Space group P4/nmm (No. 129), 6 atoms in the conventional cell, origin choice 2
Cell: a = 4.299 Å, c = 8.089 Å
Dy ×2 at 0.2500 0.2500 0.6525; neighbours 5 Sb at 3.11–3.13 Å, 4 Sc at 3.54 Å, 8 Dy at 3.92–4.30 Å
Sc ×2 at 0.2500 0.7500 0.0000; neighbours 4 Sc at 3.04 Å, 4 Sb at 3.04 Å, 4 Dy at 3.54 Å
Sb ×2 at 0.2500 0.2500 0.2660; neighbours 4 Sc at 3.04 Å, 5 Dy at 3.11–3.13 Å
Volume 74.8 Å³ per formula unit, formation energy -2.98 eV per formula unit

### DySbTe3
Space group R3m (No. 160), 15 atoms in the conventional cell
Cell: a = 4.284 Å, c = 30.587 Å
Dy ×3 at 0.3333 0.6667 0.0650; neighbours 6 Te at 2.98–3.13 Å, 6 Dy at 4.28 Å
Sb ×3 at 0.3333 0.6667 0.2666; neighbours 6 Te at 2.96–3.26 Å
Te ×3 at 0.0000 0.0000 0.0025; neighbours 3 Dy at 3.13 Å, 3 Sb at 3.26 Å
Te ×3 at 0.0000 0.0000 0.2132; neighbours 3 Sb at 2.96 Å
Te ×3 at 0.6667 0.3333 0.1195; neighbours 3 Dy at 2.98 Å
Volume 162.0 Å³ per formula unit, formation energy -4.25 eV per formula unit
Same arrangement of atoms: TmBiTe3, SmSbTe3, TbBiTe3, YBiTe3

Relaxed crystal structure (±1.2 kcal/mol per atom)

DyVSb3
Space group Pbcm (No. 57), 20 atoms in the conventional cell
Cell: a = 12.618 Å, b = 6.194 Å, c = 5.923 Å
Dy ×4 at 0.1875 0.9955 0.7500
V ×4 at 0.5994 0.7500 0.5000
Sb ×4 at 0.4320 0.8911 0.7500
Sb ×4 at 0.2719 0.5077 0.7500
Sb ×4 at 0.9980 0.7500 0.5000
Volume 115.7 Å³ per formula unit, formation energy -75 kcal/mol